## Crystal structures (calculated, ±0.03 eV per atom)

Na2CuDyCl6
Space group Fm-3m (No. 225), 40 atoms in the conventional cell
Cell: a = 10.171 Å
Na ×8 at 0.7500 0.2500 0.2500
Dy ×4 at 0.0000 0.5000 0.5000
Cu ×4 at 0.5000 0.0000 0.0000
Cl ×24 at 0.7551 0.0000 0.5000
Volume 263.0 Å³ per formula unit, formation energy -18.84 eV per formula unit

---

Li4SiO4
Space group P-1 (No. 2), 18 atoms in the conventional cell
Cell: a = 4.975 Å, b = 4.980 Å, c = 7.449 Å, α = 82.71 °, β = 71.02 °, γ = 68.26 °
Li ×2 at 0.7621 0.7358 0.0062
Li ×2 at 0.5105 0.7628 0.4443
Li ×2 at 0.0782 0.2495 0.4082
Li ×2 at 0.6104 0.2128 0.1937
Si ×2 at 0.8410 0.2182 0.7634
O ×2 at 0.6362 0.0138 0.8061
O ×2 at 0.3000 0.5182 0.3741
O ×2 at 0.8199 0.9704 0.3687
O ×2 at 0.1507 0.6652 0.0468
Volume 81.0 Å³ per formula unit, formation energy -24.03 eV per formula unit

---

Na8Mg3TiP6O24
Space group P3 (No. 143), 126 atoms in the conventional cell
Cell: a = 8.865 Å, c = 21.246 Å
Na ×3 at 0.6362 0.0003 0.2540
Na ×3 at 0.6488 0.6424 0.7411
Na ×3 at 0.2950 0.3336 0.5800
Na ×3 at 0.2981 0.9619 0.0912
Na ×3 at 0.9717 0.6744 0.9132
Na ×3 at 0.9818 0.3090 0.4025
Na ×1 at 0.0000 0.0000 0.4961
Na ×1 at 0.0000 0.0000 0.0000
Na ×1 at 0.6667 0.3333 0.8294
Na ×1 at 0.6667 0.3333 0.3300
Na ×1 at 0.3333 0.6667 0.1700
Na ×1 at 0.3333 0.6667 0.6629
Mg ×1 at 0.0000 0.0000 0.3494
Mg ×1 at 0.0000 0.0000 0.8512
Mg ×1 at 0.0000 0.0000 0.6460
Mg ×1 at 0.0000 0.0000 0.1489
Mg ×1 at 0.6667 0.3333 0.6859
Mg ×1 at 0.6667 0.3333 0.1891
Mg ×1 at 0.3333 0.6667 0.0221
Mg ×1 at 0.3333 0.6667 0.5182
Mg ×1 at 0.3333 0.6667 0.3143
Ti ×1 at 0.6667 0.3333 0.9831
Ti ×1 at 0.6667 0.3333 0.4819
Ti ×1 at 0.3333 0.6667 0.8150
P ×3 at 0.2962 0.9973 0.2484
P ×3 at 0.2963 0.3013 0.7519
P ×3 at 0.9607 0.3326 0.5856
P ×3 at 0.9603 0.6279 0.0838
P ×3 at 0.6273 0.6635 0.9192
P ×3 at 0.6312 0.9678 0.4193
O ×3 at 0.2010 0.0072 0.3065
O ×3 at 0.2060 0.1999 0.8109
O ×3 at 0.7809 0.9679 0.6934
O ×3 at 0.7903 0.8045 0.1884
O ×3 at 0.8690 0.3375 0.6449
O ×3 at 0.8644 0.5235 0.1403
O ×3 at 0.4799 0.3294 0.0230
O ×3 at 0.4812 0.1504 0.5281
O ×3 at 0.5366 0.6723 0.9774
O ×3 at 0.5432 0.8669 0.4787
O ×3 at 0.1142 0.6320 0.3616
O ×3 at 0.1373 0.4880 0.8607
O ×3 at 0.0115 0.8237 0.4150
O ×3 at 0.0149 0.1919 0.9148
O ×3 at 0.9726 0.1668 0.5809
O ×3 at 0.9708 0.8037 0.0772
O ×3 at 0.6745 0.1537 0.7502
O ×3 at 0.6821 0.5215 0.2498
O ×3 at 0.6433 0.4967 0.9160
O ×3 at 0.6573 0.1572 0.4226
O ×3 at 0.3536 0.4939 0.0815
O ×3 at 0.3529 0.8585 0.5842
O ×3 at 0.3146 0.8342 0.2501
O ×3 at 0.3177 0.4889 0.7557
Volume 482.0 Å³ per formula unit, formation energy -115.39 eV per formula unit